Crystal structures (calculated, from a machine-learned potential, ±1.2 kcal/mol per atom)

### TmWC2
Space group Pnma (No. 62), 16 atoms in the conventional cell
Cell: a = 5.633 Å, b = 3.298 Å, c = 10.716 Å
Tm ×4 at 0.0866 0.7500 0.8628; neighbours 7 C at 2.41–2.51 Å, 7 W at 3.18–3.33 Å, 6 Tm at 3.30–3.71 Å
W ×4 at 0.4016 0.7500 0.1097; neighbours 5 C at 2.00–2.27 Å, 4 W at 3.08–3.30 Å, 7 Tm at 3.18–3.33 Å
C ×4 at 0.1595 0.7500 0.2466; neighbours 2 W at 2.00–2.12 Å, 4 Tm at 2.45–2.51 Å
C ×4 at 0.7317 0.7500 0.9884; neighbours 3 W at 2.09–2.27 Å, 3 Tm at 2.41–2.51 Å
Volume 49.8 Å³ per formula unit, formation energy -38 kcal/mol

### OsSbTe
Space group P2_1/c (No. 14), 12 atoms in the conventional cell
Cell: a = 6.609 Å, b = 6.521 Å, c = 6.672 Å, β = 113.78 °
Sb ×4 at 0.8597 0.1398 0.1150; neighbours 3 Os at 2.66–2.68 Å, 1 Te at 2.88 Å
Te ×4 at 0.6541 0.8660 0.3150; neighbours 3 Os at 2.60 Å, 1 Sb at 2.88 Å
Os ×4 at 0.7235 0.4987 0.2039; neighbours 3 Te at 2.60 Å, 3 Sb at 2.66–2.68 Å, 1 Os at 3.11 Å
Volume 65.8 Å³ per formula unit, formation energy -11 kcal/mol

### DyVO2
Space group I4_1/amd (No. 141), 32 atoms in the conventional cell, origin choice 2
Cell: a = 6.071 Å, c = 11.422 Å
Dy ×8 at 0.0000 0.5000 0.5000; neighbours 6 O at 2.31 Å
V ×8 at 0.5000 0.0000 0.5000; neighbours 4 O at 2.13 Å
O ×16 at 0.7285 0.7500 0.5482; neighbours 2 V at 2.13 Å, 3 Dy at 2.31 Å
Volume 52.6 Å³ per formula unit, formation energy -231 kcal/mol

Crystal structure (±3 kJ/mol per atom)

### NaLaVWO6
Space group F-43m (No. 216), 40 atoms in the conventional cell
Cell: a = 7.764 Å
Na ×4 at 0.7500 0.7500 0.7500; neighbours 12 O at 2.74 Å
La ×4 at 0.2500 0.7500 0.7500; neighbours 12 O at 2.74 Å
V ×4 at 0.0000 0.0000 0.5000; neighbours 6 O at 1.95 Å
W ×4 at 0.0000 0.5000 0.5000; neighbours 6 O at 1.93 Å
O ×24 at 0.2483 0.0000 0.0000; neighbours 1 W at 1.93 Å, 1 V at 1.95 Å, 2 La at 2.74 Å, 2 Na at 2.74 Å
Volume 117.0 Å³ per formula unit, formation energy -2609 kJ/mol